Median bond lengths in relaxed crystals (calculated, machine-learned potential)

| bond | neighbours | average length, median (Å) | average length, middle 80% (Å) | crystals | example |
| --- | --- | --- | --- | --- | --- |
| Rb(I)–Cl | 6 | 3.03 | 3.00–3.24 | 24 | RbK2LuCl6 |
| Rb(I)–Cl | 8 | 3.36 | 3.31–3.47 | 12 | Rb3KCdCl6 |
| Rb(I)–Cl | 12 | 3.77 | 3.55–4.05 | 43 | Rb2KLaCl6 |


Solid-state reactions, energies at 0 K

2 RbCl + TmCl3 ⟶ Rb2TmCl5   -54 ± 6 kJ/mol
2 P2O5 + BaO ⟶ BaP4O11   -405 ± 30 kJ/mol
Sb2Se3 + MnSe ⟶ MnSb2Se4   -7 ± 20 kJ/mol
ThO2 + 4 SeO2 ⟶ ThSe4O10   -104 ± 40 kJ/mol
CaI2 + BaI2 ⟶ BaCaI4   21 ± 4 kJ/mol
2 P2O5 + Gd2O3 ⟶ Gd2P4O13   -611 ± 30 kJ/mol


Isostructural Rb3LCl6, L = Tb, Dy, Ho, Tm and Lu, C2/c (No. 15) (±0.7 kcal/mol per atom)

- Rb3TbCl6: a 25.506 Å, b 7.858 Å, c 12.662 Å, β 99.4 °, formation energy from the elements -569 kcal/mol
- Rb3DyCl6: a 25.482 Å, b 7.843 Å, c 12.628 Å, β 99.4 °, formation energy from the elements -572 kcal/mol
- Rb3HoCl6: a 25.437 Å, b 7.836 Å, c 12.613 Å, β 99.4 °, formation energy from the elements -572 kcal/mol
- Rb3TmCl6: a 25.392 Å, b 7.811 Å, c 12.570 Å, β 99.5 °, formation energy from the elements -572 kcal/mol
- Rb3LuCl6: a 25.347 Å, b 7.786 Å, c 12.531 Å, β 99.5 °, formation energy from the elements -570 kcal/mol


Mixtures of solids and their lowest-energy products at 0 K

RbCl + KCl: no products of lower energy found
Lu2O3 + Mn: no products of lower energy found
Ho2S3 + PdS2: no products of lower energy found
TlF + LuF3: no products of lower energy found
RuSe2 + 4 Li -> Ru + 2 Li2Se   -7.04 ± 0.3 eV
PbS2 + 2 Mn -> Pb + 2 MnS   -3.61 ± 0.17 eV
La2Se3 + Ru: no products of lower energy found
FeS + Li2S: no products of lower energy found
3 PdTe2 + 7 Ga -> 3 PdGa + 2 Ga2Te3   -5.39 ± 0.6 eV
RbCl + Y: no products of lower energy found


Relaxed crystal structures (±0.05 eV per atom)

### RbCaCl3
Space group P4mm (No. 99), 5 atoms in the conventional cell
Cell: a = 5.329 Å, c = 5.330 Å
Rb ×1 at 0.5000 0.5000 0.9942; neighbours 12 Cl at 3.73–3.81 Å
Ca ×1 at 0.0000 0.0000 0.4869; neighbours 6 Cl at 2.66 Å
Cl ×2 at 0.0000 0.5000 0.4843; neighbours 2 Ca at 2.66 Å, 4 Rb at 3.73–3.81 Å
Cl ×1 at 0.0000 0.0000 0.9865; neighbours 2 Ca at 2.66 Å, 4 Rb at 3.77 Å
Volume 151.4 Å³ per formula unit, formation energy -12.93 eV per formula unit

### AuSb3
Space group P4/mmm (No. 123), 4 atoms in the conventional cell
Cell: a = 3.001 Å, c = 11.515 Å
Sb ×2 at 0.5000 0.5000 0.2325; neighbours 1 Au at 2.68 Å, 5 Sb at 3.00–3.08 Å
Sb ×1 at 0.5000 0.5000 0.5000; neighbours 6 Sb at 3.00–3.08 Å
Au ×1 at 0.5000 0.5000 0.0000; neighbours 2 Sb at 2.68 Å, 4 Au at 3.00 Å
Volume 103.7 Å³ per formula unit, formation energy 0.50 eV per formula unit

### KSbN2
Space group Pbca (No. 61), 64 atoms in the conventional cell
Cell: a = 5.833 Å, b = 11.686 Å, c = 16.351 Å
K ×8 at 0.2561 0.0116 0.9400; neighbours 6 N at 2.68–3.29 Å
K ×8 at 0.3021 0.2649 0.8167; neighbours 9 N at 2.79–3.55 Å
Sb ×8 at 0.7710 0.0089 0.8116; neighbours 4 N at 1.97 Å
Sb ×8 at 0.7820 0.2616 0.9359; neighbours 4 N at 1.97 Å
N ×8 at 0.0489 0.3183 0.9984; neighbours 2 Sb at 1.97 Å, 4 K at 2.70–3.49 Å
N ×8 at 0.6345 0.4051 0.9005; neighbours 2 Sb at 1.97 Å, 3 K at 2.68–2.88 Å
N ×8 at 0.8731 0.1655 0.8415; neighbours 2 Sb at 1.98 Å, 4 K at 2.79–3.55 Å
N ×8 at 0.5564 0.4760 0.7099; neighbours 2 Sb at 1.98 Å, 4 K at 2.71–3.50 Å
Volume 69.7 Å³ per formula unit, formation energy 0.69 eV per formula unit

### NaMgNb3Si3S3O24
Space group P1 (No. 1), 105 atoms in the conventional cell
Cell: a = 8.680 Å, b = 8.692 Å, c = 22.312 Å, α = 89.62 °, β = 89.70 °, γ = 60.29 °
Na: neighbours 5 to 6 O at 2.17–3.03 Å
Mg: neighbours 6 O at 1.89–2.43 Å
Nb: neighbours 6 O at 1.78–2.22 Å
Si: neighbours 4 O at 1.54–1.73 Å
S: neighbours 4 O at 1.42–1.51 Å
O: neighbours 0 to 1 Si at 1.54–1.73 Å, 0 to 1 Nb at 1.78–2.22 Å, 0 to 1 S at 1.42–1.51 Å, 0 to 1 Mg at 1.89–2.43 Å, 0 to 1 Na at 2.17–3.03 Å
Volume 487.4 Å³ per formula unit, formation energy -85.10 eV per formula unit

### MgFe6O10F2
Space group P1 (No. 1), 19 atoms in the conventional cell
Cell: a = 4.983 Å, b = 5.581 Å, c = 7.520 Å, α = 82.01 °, β = 84.65 °, γ = 82.28 °
Mg ×1 at 0.0228 0.6519 0.8353; neighbours 4 O at 1.92–2.03 Å, 2 F at 2.00–2.08 Å
Fe ×1 at 0.5005 0.8338 0.6514; neighbours 4 O at 1.91–1.98 Å, 2 F at 2.08–2.11 Å
Fe ×1 at 0.5506 0.5514 0.0322; neighbours 5 O at 1.90–2.14 Å
Fe ×1 at 0.4508 0.1475 0.3124; neighbours 5 O at 1.86–1.92 Å
Fe ×1 at 0.9712 0.2999 0.6462; neighbours 4 O at 1.72–1.94 Å, 2 F at 2.02–2.39 Å
Fe ×1 at 0.9911 0.6778 0.3182; neighbours 5 O at 1.93–1.99 Å, 1 F at 2.27 Å
Fe ×1 at 0.0245 0.0416 0.0260; neighbours 5 O at 1.84–2.12 Å
O ×1 at 0.8422 0.3921 0.4402; neighbours 2 Fe at 1.72–1.93 Å
O ×1 at 0.8429 0.7140 0.0806; neighbours 3 Fe at 1.90–2.12 Å, 1 Mg at 2.03 Å
O ×1 at 0.6781 0.2081 0.1052; neighbours 3 Fe at 1.86–1.95 Å
O ×1 at 0.7011 0.5292 0.7579; neighbours 3 Fe at 1.94–2.14 Å, 1 Mg at 1.99 Å
O ×1 at 0.6783 0.8830 0.4160; neighbours 3 Fe at 1.86–1.95 Å
O ×1 at 0.2954 0.1425 0.5522; neighbours 3 Fe at 1.86–1.97 Å
O ×1 at 0.3125 0.4688 0.2412; neighbours 3 Fe at 1.86–1.94 Å
O ×1 at 0.3176 0.8071 0.8969; neighbours 1 Mg at 1.92 Å, 3 Fe at 1.95–2.09 Å
O ×1 at 0.1896 0.9656 0.2390; neighbours 3 Fe at 1.84–1.99 Å
O ×1 at 0.1333 0.2950 0.8610; neighbours 2 Fe at 1.85–1.87 Å, 1 Mg at 1.98 Å
F ×1 at 0.8121 0.9897 0.7481; neighbours 2 Fe at 2.02–2.11 Å, 1 Mg at 2.08 Å
F ×1 at 0.1855 0.6630 0.5818; neighbours 1 Mg at 2.00 Å, 3 Fe at 2.08–2.39 Å
Volume 204.6 Å³ per formula unit, formation energy -33.12 eV per formula unit

### Li2CuCAsO7
Space group P2_1/m (No. 11), 24 atoms in the conventional cell
Cell: a = 5.089 Å, b = 6.153 Å, c = 8.514 Å, β = 90.37 °
Li ×4 at 0.6865 0.4786 0.7900; neighbours 5 O at 1.94–2.27 Å
Cu ×2 at 0.2579 0.2500 0.6581; neighbours 5 O at 1.83–2.30 Å
As ×2 at 0.1840 0.7500 0.5646; neighbours 4 O at 1.65–1.71 Å
C ×2 at 0.1681 0.2500 0.9621; neighbours 3 O at 1.24–1.35 Å
O ×2 at 0.7660 0.7500 0.8949; neighbours 1 C at 1.26 Å, 2 Li at 1.94 Å
O ×2 at 0.3738 0.2500 0.8633; neighbours 1 C at 1.35 Å, 1 Cu at 1.84 Å, 2 Li at 2.22 Å
O ×2 at 0.9417 0.2500 0.9058; neighbours 1 C at 1.24 Å, 2 Li at 2.15 Å
O ×4 at 0.2852 0.9551 0.6810; neighbours 1 As at 1.68 Å, 1 Cu at 1.83 Å, 1 Li at 2.27 Å
O ×2 at 0.7032 0.2500 0.6172; neighbours 1 As at 1.65 Å, 2 Li at 2.04 Å, 1 Cu at 2.30 Å
O ×2 at 0.8493 0.7500 0.5499; neighbours 1 As at 1.71 Å, 1 Cu at 1.85 Å
Volume 133.3 Å³ per formula unit, formation energy -18.49 eV per formula unit


Isostructural Rb2NaRCl6, R = La, Ce, Sm, Eu, Tb and Tm, Fm-3m (No. 225) (±0.03 eV/atom)

- Rb2NaLaCl6: a 10.818 Å, formation energy from the elements −2.403 eV/atom
- Rb2NaCeCl6: a 10.762 Å, formation energy from the elements −2.405 eV/atom
- Rb2NaSmCl6: a 10.643 Å, formation energy from the elements −2.407 eV/atom
- Rb2NaEuCl6: a 10.617 Å, formation energy from the elements −2.315 eV/atom
- Rb2NaTbCl6: a 10.573 Å, formation energy from the elements −2.420 eV/atom
- Rb2NaTmCl6: a 10.485 Å, formation energy from the elements −2.435 eV/atom